Crystal structures (computed, ±5 kJ/mol per atom)

### Ba2Ti6N2O11
Space group Cm (No. 8), 42 atoms in the conventional cell
Cell: a = 15.079 Å, b = 3.914 Å, c = 9.082 Å, β = 98.34 °
Ba ×2 at 0.9563 0.5000 0.2298
Ba ×2 at 0.5559 0.0000 0.7718
Ti ×2 at 0.8882 0.0000 0.9072
Ti ×2 at 0.8343 0.0000 0.5616
Ti ×2 at 0.7648 0.0000 0.2308
Ti ×2 at 0.7481 0.5000 0.7535
Ti ×2 at 0.6754 0.5000 0.4335
Ti ×2 at 0.6340 0.5000 0.0951
N ×2 at 0.8019 0.5000 0.5748
N ×2 at 0.7433 0.5000 0.2374
O ×2 at 0.9326 0.0000 0.7070
O ×2 at 0.8746 0.0000 0.3806
O ×2 at 0.8376 0.0000 0.0858
O ×2 at 0.8688 0.5000 0.8882
O ×2 at 0.7640 0.0000 0.7622
O ×2 at 0.7043 0.0000 0.4273
O ×2 at 0.6386 0.0000 0.1099
O ×2 at 0.6681 0.5000 0.9095
O ×2 at 0.6335 0.5000 0.6177
O ×2 at 0.5749 0.5000 0.2957
O ×2 at 0.5019 0.5000 0.0006
Volume 265.2 Å³ per formula unit, formation energy -6177 kJ/mol

### Ba2Ti6N2O11
Space group Cm (No. 8), 42 atoms in the conventional cell
Cell: a = 15.279 Å, b = 3.875 Å, c = 9.140 Å, β = 97.98 °
Ba ×2 at 0.4522 0.0000 0.2255
Ba ×2 at 0.0525 0.5000 0.7660
Ti ×2 at 0.3856 0.5000 0.9035
Ti ×2 at 0.3295 0.5000 0.5602
Ti ×2 at 0.2610 0.5000 0.2281
Ti ×2 at 0.2489 0.0000 0.7784
Ti ×2 at 0.1687 0.0000 0.4404
Ti ×2 at 0.1169 0.0000 0.0894
N ×2 at 0.3604 0.0000 0.8892
N ×2 at 0.0022 0.0000 0.0005
O ×2 at 0.4267 0.5000 0.6967
O ×2 at 0.3695 0.5000 0.3826
O ×2 at 0.3321 0.5000 0.0919
O ×2 at 0.2976 0.0000 0.5710
O ×2 at 0.2430 0.0000 0.2463
O ×2 at 0.2574 0.5000 0.7489
O ×2 at 0.2028 0.5000 0.4291
O ×2 at 0.1414 0.5000 0.1170
O ×2 at 0.1676 0.0000 0.9104
O ×2 at 0.1260 0.0000 0.6104
O ×2 at 0.0741 0.0000 0.2967
Volume 267.9 Å³ per formula unit, formation energy -6164 kJ/mol

### Ba2Ti6N2O11
Space group C2/m (No. 12), 42 atoms in the conventional cell
Cell: a = 15.007 Å, b = 3.914 Å, c = 9.152 Å, β = 98.38 °
Ba ×4 at 0.5461 0.0000 0.7678
Ti ×4 at 0.6225 0.5000 0.0851
Ti ×4 at 0.6694 0.5000 0.4397
Ti ×4 at 0.7447 0.5000 0.7523
N ×4 at 0.7024 0.0000 0.4224
O ×4 at 0.5722 0.5000 0.2924
O ×4 at 0.6276 0.5000 0.6199
O ×4 at 0.6638 0.5000 0.9121
O ×4 at 0.6364 0.0000 0.1115
O ×4 at 0.7589 0.0000 0.7669
O ×2 at 0.0000 0.0000 0.0000
Volume 266.0 Å³ per formula unit, formation energy -6155 kJ/mol

### Ba2Ti6N2O11
Space group Cm (No. 8), 42 atoms in the conventional cell
Cell: a = 15.099 Å, b = 3.916 Å, c = 9.106 Å, β = 98.47 °
Ba ×2 at 0.9468 0.5000 0.2324
Ba ×2 at 0.5485 0.0000 0.7775
Ti ×2 at 0.8804 0.0000 0.9101
Ti ×2 at 0.8327 0.0000 0.5593
Ti ×2 at 0.7509 0.0000 0.2237
Ti ×2 at 0.7374 0.5000 0.7668
Ti ×2 at 0.6722 0.5000 0.4306
Ti ×2 at 0.6242 0.5000 0.1044
N ×2 at 0.7384 0.5000 0.2463
N ×2 at 0.6369 0.0000 0.1044
O ×2 at 0.9285 0.0000 0.7041
O ×2 at 0.8747 0.0000 0.3879
O ×2 at 0.8352 0.0000 0.0863
O ×2 at 0.8630 0.5000 0.8836
O ×2 at 0.8002 0.5000 0.5711
O ×2 at 0.7606 0.0000 0.7583
O ×2 at 0.7014 0.0000 0.4319
O ×2 at 0.6680 0.5000 0.9073
O ×2 at 0.6329 0.5000 0.6188
O ×2 at 0.5699 0.5000 0.2992
O ×2 at 0.9971 0.0000 0.9960
Volume 266.2 Å³ per formula unit, formation energy -6182 kJ/mol

### Ba3Os2N4
Space group C2/c (No. 15), 36 atoms in the conventional cell
Cell: a = 12.000 Å, b = 9.511 Å, c = 5.650 Å, β = 96.59 °
Ba ×8 at 0.6243 0.3717 0.5407
Ba ×4 at 0.5000 0.0989 0.2500
Os ×8 at 0.2925 0.8650 0.0738
N ×8 at 0.6242 0.3090 0.0300
N ×8 at 0.3168 0.9600 0.3833
Volume 160.1 Å³ per formula unit, formation energy -57 kJ/mol

### Ba3OsN3
Space group P6_3/m (No. 176), 14 atoms in the conventional cell
Cell: a = 8.115 Å, c = 5.586 Å
Ba ×6 at 0.9007 0.6377 0.2500
Os ×2 at 0.6667 0.3333 0.7500
N ×6 at 0.8853 0.5697 0.7500
Volume 159.3 Å³ per formula unit, formation energy -342 kJ/mol

### Ba3Os3N5
Space group P-1 (No. 2), 22 atoms in the conventional cell
Cell: a = 5.791 Å, b = 7.977 Å, c = 9.629 Å, α = 107.71 °, β = 105.13 °, γ = 97.89 °
Ba ×2 at 0.7665 0.4205 0.6165
Ba ×2 at 0.6429 0.8525 0.9032
Ba ×2 at 0.7112 0.7261 0.2330
Os ×2 at 0.8860 0.3460 0.9862
Os ×2 at 0.6456 0.9596 0.6196
Os ×2 at 0.0469 0.8331 0.6850
N ×2 at 0.7446 0.1664 0.7962
N ×2 at 0.7204 0.7227 0.5239
N ×2 at 0.7419 0.5389 0.9198
N ×2 at 0.3156 0.8936 0.6321
N ×2 at 0.0892 0.7743 0.8600
Volume 198.8 Å³ per formula unit, formation energy -104 kJ/mol

### Ba3PN
Space group Cm (No. 8), 10 atoms in the conventional cell
Cell: a = 7.382 Å, b = 7.381 Å, c = 5.721 Å, β = 90.42 °
Ba ×2 at 0.4967 0.0000 0.9748
Ba ×4 at 0.2522 0.2522 0.4532
P ×2 at 0.0010 0.0000 0.0720
N ×2 at 0.4967 0.0000 0.5469
Volume 155.8 Å³ per formula unit, formation energy -378 kJ/mol

---

Crystal structures (±1.2 kcal/mol per atom)

### BaP2N4
Space group Pa-3 (No. 205), 84 atoms in the conventional cell
Cell: a = 10.199 Å
Ba ×8 at 0.3687 0.1313 0.8687; neighbours 12 N at 2.81–3.44 Å
Ba ×4 at 0.0000 0.5000 0.5000; neighbours 12 N at 3.00–3.32 Å
P ×24 at 0.6858 0.3349 0.3914; neighbours 4 N at 1.63–1.65 Å
N ×24 at 0.7202 0.4910 0.4089; neighbours 2 P at 1.64 Å, 3 Ba at 2.83–3.44 Å
N ×24 at 0.1779 0.7485 0.6120; neighbours 2 P at 1.63–1.65 Å, 3 Ba at 2.81–3.32 Å
Volume 88.4 Å³ per formula unit, formation energy -157 kcal/mol

---

### Ba3PN
Space group Cm (No. 8), 10 atoms in the conventional cell
Cell: a = 15.066 Å, b = 4.233 Å, c = 6.230 Å, β = 114.26 °
Ba ×2 at 0.7143 0.0000 0.5802; neighbours 2 N at 2.61–3.67 Å, 2 P at 3.07 Å
Ba ×2 at 0.6153 0.5000 0.0051; neighbours 2 N at 2.76 Å, 2 P at 3.22–3.24 Å
Ba ×2 at 0.3803 0.0000 0.2810; neighbours 2 N at 2.87 Å, 2 P at 3.18 Å
P ×2 at 0.5530 0.5000 0.4417; neighbours 6 Ba at 3.07–3.24 Å
N ×2 at 0.7406 0.0000 0.1919; neighbours 6 Ba at 2.61–3.67 Å
Volume 181.1 Å³ per formula unit, formation energy -75 kcal/mol

---

### BaSr2P6N12
Space group Pa-3 (No. 205), 84 atoms in the conventional cell
Cell: a = 10.030 Å
Ba ×4 at 0.5000 0.0000 0.5000; neighbours 12 N at 2.96–3.17 Å
Sr ×8 at 0.1284 0.8716 0.3716; neighbours 9 N at 2.69–2.83 Å
P ×24 at 0.8410 0.3863 0.8120; neighbours 4 N at 1.63 Å
N ×24 at 0.8291 0.2396 0.8839; neighbours 2 P at 1.63 Å, 2 Sr at 2.82 Å, 1 Ba at 3.17 Å
N ×24 at 0.0005 0.9111 0.7181; neighbours 2 P at 1.63 Å, 1 Sr at 2.69 Å, 1 Ba at 2.96 Å
Volume 252.3 Å³ per formula unit, formation energy -481 kcal/mol